Lowest-energy products of mixtures of solids, 0 K (calculated)

3 PdTe + 3 Pb -> PbTe + Pd3Pb2Te2   -102 ± 30 kJ/mol
HgBr2 + IrBr3: no products of lower energy found
YI3 + SnI4: no products of lower energy found

---

Pm2Se3 + Rb2Se: no products of lower energy found
Sc2S3 + Co: no products of lower energy found
ZnF2 + Hg2F2: no products of lower energy found